# Crystal structures (computed, machine-learned potential, ±1.2 kcal/mol per atom)

Sn2BSe
Space group P1 (No. 1), 4 atoms in the conventional cell
Cell: a = 3.859 Å, b = 5.024 Å, c = 5.417 Å, α = 81.03 °, β = 77.45 °, γ = 73.74 °
Sn ×1 at 0.4949 0.9458 0.1068; neighbours 2 B at 2.23–2.25 Å, 1 Sn at 2.82 Å, 2 Se at 2.92–3.54 Å
Sn ×1 at 0.3837 0.4616 0.8022; neighbours 3 Se at 2.72–3.36 Å, 1 Sn at 2.82 Å
B ×1 at 0.0598 0.7113 0.1605; neighbours 1 Se at 2.03 Å, 2 Sn at 2.23–2.25 Å
Se ×1 at 0.0615 0.3813 0.4305; neighbours 1 B at 2.03 Å, 5 Sn at 2.72–3.54 Å
Volume 97.9 Å³ per formula unit, formation energy 28 kcal/mol

---

Dy3ReO7
Space group Cmcm (No. 63), 44 atoms in the conventional cell
Cell: a = 7.338 Å, b = 10.433 Å, c = 7.411 Å
Dy ×8 at 0.2330 0.7333 0.7500; neighbours 7 O at 2.20–2.40 Å
Dy ×4 at 0.0000 0.0000 0.0000; neighbours 8 O at 2.30–2.57 Å
Re ×4 at 0.5000 0.0000 0.0000; neighbours 6 O at 1.96–2.00 Å
O ×16 at 0.6983 0.1241 0.4714; neighbours 1 Re at 1.96 Å, 3 Dy at 2.27–2.57 Å
O ×4 at 0.0000 0.5722 0.7500; neighbours 2 Re at 2.00 Å, 2 Dy at 2.40 Å
O ×4 at 0.0000 0.8653 0.7500; neighbours 4 Dy at 2.20–2.33 Å
O ×4 at 0.0000 0.8700 0.2500; neighbours 4 Dy at 2.24–2.30 Å
Volume 141.8 Å³ per formula unit, formation energy -811 kcal/mol

---

Fe2Zr4H2O
Space group Fd-3m (No. 227), 144 atoms in the conventional cell, origin choice 2
Cell: a = 12.359 Å
Zr ×48 at 0.3750 0.3750 0.5650; neighbours 2 H at 2.00 Å, 2 O at 2.33 Å, 4 Fe at 3.01–3.17 Å, 2 Zr at 3.16 Å
Zr ×16 at 0.5000 0.2500 0.7500; neighbours 6 Fe at 2.64 Å, 12 Zr at 3.16–4.37 Å
Fe ×32 at 0.7032 0.0468 0.5468; neighbours 1 H at 1.74 Å, 9 Zr at 2.64–3.17 Å, 3 Fe at 2.73 Å
H ×32 at 0.7846 0.9654 0.4654; neighbours 1 Fe at 1.74 Å, 3 Zr at 2.00 Å
O ×16 at 0.5000 0.2500 0.2500; neighbours 6 Zr at 2.33 Å
Volume 118.0 Å³ per formula unit, formation energy -172 kcal/mol

---

PtGa3
Space group Pm-3m (No. 221), 4 atoms in the conventional cell
Cell: a = 3.970 Å
Ga ×3 at 0.0000 0.5000 0.5000; neighbours 8 Ga at 2.81 Å, 4 Pt at 2.81 Å
Pt ×1 at 0.0000 0.0000 0.0000; neighbours 12 Ga at 2.81 Å
Volume 62.6 Å³ per formula unit, formation energy -12 kcal/mol